## XPt4Ge12 in Im-3 (No. 204): X = La, Ce, Pr, Nd, Sm and Eu (calculated, ±5 kJ/mol per atom)

| compound | a (Å) | volume per formula unit (Å³) | X–Ge distance (Å) | energy of formation (kJ/mol) |
| --- | --- | --- | --- | --- |
| LaPt4Ge12 | 8.596 | 317.6 | 3.32 | -666 |
| CePt4Ge12 | 8.578 | 315.6 | 3.30 | -668 |
| PrPt4Ge12 | 8.583 | 316.1 | 3.31 | -643 |
| NdPt4Ge12 | 8.580 | 315.9 | 3.30 | -630 |
| SmPt4Ge12 | 8.579 | 315.7 | 3.30 | -609 |
| EuPt4Ge12 | 8.609 | 319.1 | 3.32 | -579 |

## RPt5 in P6/mmm (No. 191): R = Ca, Sr and Ba (±0.05 eV per atom)

CaPt5: a 5.314 Å; c 4.363 Å; formation energy from the elements -2.52 eV per formula unit. SrPt5: a 5.405 Å; c 4.333 Å; formation energy from the elements -2.63 eV per formula unit. BaPt5: a 5.523 Å; c 4.296 Å; formation energy from the elements -2.49 eV per formula unit.

## QPt5 in P6/mmm (No. 191): Q = La, Ce, Pr, Nd and Er (±0.05 eV/atom)

| compound | a (Å) | c (Å) | formation energy from the elements (eV/atom) |
| --- | --- | --- | --- |
| LaPt5 | 5.383 | 4.361 | -0.693 |
| CePt5 | 5.343 | 4.378 | -0.710 |
| PrPt5 | 5.341 | 4.375 | -0.693 |
| NdPt5 | 5.329 | 4.377 | -0.685 |
| ErPt5 | 5.258 | 4.398 | -0.624 |